## Crystal structures (computed, from a machine-learned potential, ±1.2 kcal/mol per atom)

### K2Be2O3
Space group P2_1/c (No. 14), 14 atoms in the conventional cell
Cell: a = 4.910 Å, b = 7.912 Å, c = 6.257 Å, β = 115.64 °
K ×4 at 0.2169 0.3508 0.4256
Be ×4 at 0.3043 0.5119 0.0052
O ×2 at 0.0000 0.5000 0.0000
O ×4 at 0.3907 0.9446 0.2983
Volume 109.6 Å³ per formula unit, formation energy -382 kcal/mol

### Ca6Cu2Sn7
Space group C2/m (No. 12), 30 atoms in the conventional cell
Cell: a = 14.148 Å, b = 4.534 Å, c = 12.272 Å, β = 93.94 °
Ca ×4 at 0.5379 0.0000 0.2011
Ca ×4 at 0.6951 0.5000 0.7930
Ca ×4 at 0.6372 0.0000 0.5025
Cu ×4 at 0.8304 0.0000 0.8898
Sn ×4 at 0.6595 0.0000 0.9807
Sn ×4 at 0.8175 0.0000 0.6760
Sn ×4 at 0.5108 0.5000 0.6184
Sn ×2 at 0.0000 0.0000 0.0000
Volume 392.6 Å³ per formula unit, formation energy -207 kcal/mol

### LaNiGa
Space group Cmce (No. 64), 24 atoms in the conventional cell
Cell: a = 5.523 Å, b = 11.836 Å, c = 7.570 Å
La ×8 at 0.0000 0.1723 0.5981
Ga ×8 at 0.2500 0.4418 0.7500
Ni ×8 at 0.0000 0.4065 0.4635
Volume 61.9 Å³ per formula unit, formation energy -29 kcal/mol

### SmNiGe3
Space group Cmmm (No. 65), 20 atoms in the conventional cell
Cell: a = 4.080 Å, b = 21.549 Å, c = 4.098 Å
Sm ×4 at 0.5000 0.6682 0.5000
Ni ×4 at 0.5000 0.8904 0.0000
Ge ×4 at 0.0000 0.9431 0.0000
Ge ×4 at 0.0000 0.7165 0.0000
Ge ×4 at 0.0000 0.5569 0.5000
Volume 90.1 Å³ per formula unit, formation energy -77 kcal/mol

### MoRe3
Space group P6_3/mmc (No. 194), 8 atoms in the conventional cell
Cell: a = 5.529 Å, c = 4.506 Å
Re ×6 at 0.1660 0.3320 0.2500
Mo ×2 at 0.3333 0.6667 0.7500
Volume 59.6 Å³ per formula unit, formation energy 13 kcal/mol

### ZnW3O7
Space group Imma (No. 74), 44 atoms in the conventional cell
Cell: a = 7.629 Å, b = 10.951 Å, c = 6.149 Å
Zn ×4 at 0.0000 0.2500 0.1662
W ×8 at 0.2500 0.9488 0.7500
W ×4 at 0.7500 0.7500 0.2500
O ×16 at 0.7751 0.8948 0.4449
O ×4 at 0.0000 0.7500 0.1821
O ×8 at 0.0000 0.5521 0.7810
Volume 128.4 Å³ per formula unit, formation energy -422 kcal/mol